Relaxed crystal structure (computed, from a machine-learned potential, ±0.7 kcal/mol per atom)

CsPrS2
Space group R-3m (No. 166), 12 atoms in the conventional cell
Cell: a = 4.209 Å, c = 23.925 Å
Cs ×3 at 0.6667 0.3333 0.3333
Pr ×3 at 0.3333 0.6667 0.1667
S ×6 at 0.6667 0.3333 0.1041
Volume 122.4 Å³ per formula unit, formation energy -196 kcal/mol
Same arrangement of atoms: RbSmO2, CsTmS2, Ba2NBr, RbErSe2

Relaxed crystal structures (±0.07 eV/atom)

### KMgRuO3
Space group Imm2 (No. 44), 12 atoms in the conventional cell
Cell: a = 3.115 Å, b = 4.203 Å, c = 10.988 Å
K ×2 at 0.5000 0.5000 0.3339; neighbours 8 O at 2.62–2.75 Å
Mg ×2 at 0.5000 0.5000 0.6502; neighbours 5 O at 1.97–2.11 Å
Ru ×2 at 0.0000 0.0000 0.5060; neighbours 5 O at 1.90–2.13 Å
O ×2 at 0.0000 0.5000 0.5397; neighbours 2 Mg at 1.97 Å, 2 Ru at 2.13 Å, 2 K at 2.75 Å
O ×2 at 0.0000 0.0000 0.3334; neighbours 1 Ru at 1.90 Å, 1 Mg at 2.01 Å, 4 K at 2.62 Å
O ×2 at 0.5000 0.0000 0.6364; neighbours 2 Mg at 2.11 Å, 2 Ru at 2.12 Å, 2 K at 2.67 Å
Volume 71.9 Å³ per formula unit, formation energy -1.591 eV/atom

### VOF
Space group Pm (No. 6), 18 atoms in the conventional cell
Cell: a = 4.633 Å, b = 3.024 Å, c = 13.895 Å, β = 92.90 °
V ×1 at 0.9537 0.5000 0.0004; neighbours 3 O at 1.84–1.94 Å, 3 F at 2.07 Å
V ×1 at 0.9935 0.5000 0.6666; neighbours 2 O at 1.89 Å, 4 F at 2.02 Å
V ×1 at 0.0185 0.5000 0.3329; neighbours 2 O at 1.88 Å, 4 F at 2.01 Å
V ×1 at 0.4807 0.0000 0.8333; neighbours 4 O at 1.97 Å, 2 F at 2.05–2.07 Å
V ×1 at 0.5076 0.0000 0.4995; neighbours 4 O at 1.97 Å, 2 F at 2.06 Å
V ×1 at 0.5468 0.0000 0.1671; neighbours 3 O at 1.85–1.93 Å, 3 F at 2.08–2.10 Å
O ×1 at 0.7942 0.0000 0.0670; neighbours 3 V at 1.85–1.94 Å
O ×1 at 0.6872 0.5000 0.8972; neighbours 3 V at 1.84–1.98 Å
O ×1 at 0.7150 0.5000 0.2363; neighbours 3 V at 1.89–1.93 Å
O ×1 at 0.7028 0.5000 0.5662; neighbours 3 V at 1.89–1.97 Å
O ×1 at 0.2823 0.5000 0.7673; neighbours 3 V at 1.89–1.97 Å
O ×1 at 0.3129 0.5000 0.4313; neighbours 3 V at 1.88–1.98 Å
F ×1 at 0.7885 0.0000 0.7304; neighbours 3 V at 2.02–2.07 Å
F ×1 at 0.8210 0.0000 0.3991; neighbours 3 V at 2.01–2.06 Å
F ×1 at 0.2993 0.5000 0.1016; neighbours 3 V at 2.08 Å
F ×1 at 0.1890 0.0000 0.9392; neighbours 3 V at 2.05–2.07 Å
F ×1 at 0.1963 0.0000 0.6011; neighbours 3 V at 2.02–2.07 Å
F ×1 at 0.2109 0.0000 0.2634; neighbours 3 V at 2.03–2.10 Å
Volume 32.4 Å³ per formula unit, formation energy -2.788 eV/atom

### K2Na2MgPr2Nb2O10
Space group P1 (No. 1), 19 atoms in the conventional cell
Cell: a = 5.779 Å, b = 5.889 Å, c = 8.270 Å, α = 84.83 °, β = 89.84 °, γ = 88.87 °
K ×1 at 0.7850 0.8515 0.0635; neighbours 8 O at 2.59–3.45 Å
K ×1 at 0.2463 0.2213 0.0093; neighbours 9 O at 2.79–3.54 Å
Na ×1 at 0.7387 0.1778 0.7226; neighbours 5 O at 2.16–2.67 Å
Na ×1 at 0.2801 0.7509 0.2321; neighbours 5 O at 2.25–2.40 Å
Pr ×1 at 0.2780 0.2220 0.4838; neighbours 7 O at 2.36–2.55 Å
Pr ×1 at 0.7660 0.7813 0.4759; neighbours 7 O at 2.31–2.55 Å
Mg ×1 at 0.6353 0.5272 0.8613; neighbours 4 O at 1.95–1.99 Å
Nb ×1 at 0.2145 0.7228 0.7425; neighbours 5 O at 1.94–2.08 Å
Nb ×1 at 0.7685 0.2944 0.2651; neighbours 5 O at 1.93–2.06 Å
O ×1 at 0.5429 0.5006 0.3470; neighbours 1 Nb at 1.93 Å, 1 Na at 2.25 Å, 2 Pr at 2.44–2.46 Å, 1 K at 3.31 Å
O ×1 at 0.9215 0.5574 0.7327; neighbours 1 Mg at 1.97 Å, 1 Nb at 1.98 Å, 1 Na at 2.50 Å, 1 Pr at 2.55 Å, 2 K at 3.43–3.45 Å
O ×1 at 0.0029 0.4983 0.3347; neighbours 1 Nb at 1.95 Å, 1 Na at 2.32 Å, 2 Pr at 2.50 Å, 2 K at 3.16–3.54 Å
O ×1 at 0.4036 0.4248 0.7133; neighbours 1 Mg at 1.96 Å, 1 Nb at 2.08 Å, 1 Na at 2.40 Å, 1 Pr at 2.45 Å, 1 K at 2.79 Å
O ×1 at 0.5255 0.0430 0.2954; neighbours 1 Nb at 2.06 Å, 1 Na at 2.35 Å, 2 Pr at 2.41–2.46 Å, 2 K at 2.74–2.97 Å
O ×1 at 0.7410 0.2922 0.0277; neighbours 1 Mg at 1.95 Å, 1 Nb at 1.97 Å, 4 K at 2.59–3.35 Å, 1 Na at 2.67 Å
O ×1 at 0.3780 0.7052 0.9540; neighbours 1 Nb at 1.98 Å, 1 Mg at 1.99 Å, 1 Na at 2.40 Å, 3 K at 2.71–3.19 Å
O ×1 at 0.0043 0.0403 0.2945; neighbours 1 Nb at 2.00 Å, 1 Na at 2.40 Å, 2 Pr at 2.48–2.55 Å, 2 K at 2.64–2.87 Å
O ×1 at 0.4850 0.9072 0.6486; neighbours 1 Nb at 2.03 Å, 1 Na at 2.31 Å, 2 Pr at 2.31–2.49 Å
O ×1 at 0.0329 0.9818 0.6474; neighbours 1 Nb at 1.94 Å, 1 Na at 2.16 Å, 2 Pr at 2.36–2.48 Å
Volume 280.3 Å³ per formula unit, formation energy -2.619 eV/atom

### ThOs2
Space group Fd-3m (No. 227), 24 atoms in the conventional cell, origin choice 2
Cell: a = 7.673 Å
Th ×8 at 0.3750 0.3750 0.3750; neighbours 12 Os at 3.18 Å, 4 Th at 3.32 Å
Os ×16 at 0.2500 0.7500 0.5000; neighbours 6 Os at 2.71 Å, 6 Th at 3.18 Å
Volume 56.5 Å³ per formula unit, formation energy -0.199 eV/atom